## Reaction energies between solids at 0 K (calculated, from a machine-learned potential)

RbBr + CuBr2 → RbCuBr3   9 ± 4 kJ/mol
3 Y2O3 + 5 Gd2O3 → 2 Gd5Y3O12   25 ± 60 kJ/mol
V2O5 + UO3 → V2UO8   -6 ± 18 kJ/mol
GaBr3 + LiBr → LiGaBr4   -22 ± 4 kJ/mol
Ta2O5 + 3 Tb2O3 → 2 Tb3TaO7   -238 ± 40 kJ/mol
3 MoO3 + La2O3 → La2Mo3O12   -296 ± 30 kJ/mol
P2O5 + 3 SrO → Sr3P2O8   -832 ± 20 kJ/mol
WO3 + 3 MgO → Mg3WO6   3 ± 16 kJ/mol
CaI2 + 2 SrI2 → Sr2CaI6   15 ± 6 kJ/mol
3 MnO2 + Na2O → Na2Mn3O7   -258 ± 19 kJ/mol


2 RbBr + ZnI2 -> 2 RbI + ZnBr2   0.07 ± 0.05 eV
2 BaF2 + HfCl4 -> 2 BaCl2 + HfF4   -2.49 ± 0.08 eV